Relaxed crystal structure (computed, ±0.03 eV per atom)

### RbLaMo2O8
Space group P4/nnc (No. 126), 24 atoms in the conventional cell, origin choice 2
Cell: a = 6.321 Å, c = 9.636 Å
Rb ×2 at 0.7500 0.7500 0.2500
La ×2 at 0.7500 0.7500 0.7500
Mo ×4 at 0.7500 0.2500 0.5000
O ×16 at 0.5604 0.3692 0.3901
Volume 192.5 Å³ per formula unit, formation energy -30.69 eV per formula unit